Relaxed crystal structures (computed, ±0.05 eV/atom)

Mg6Sn2Ge
Space group P-3m1 (No. 164), 9 atoms in the conventional cell
Cell: a = 4.672 Å, c = 11.426 Å
Mg ×2 at 0.0000 0.0000 0.2413; neighbours 1 Ge at 2.76 Å, 3 Sn at 2.88 Å, 6 Mg at 3.29–3.35 Å
Mg ×2 at 0.3333 0.6667 0.9232; neighbours 3 Ge at 2.84 Å, 1 Sn at 2.89 Å, 6 Mg at 3.22–3.29 Å
Mg ×2 at 0.6667 0.3333 0.5846; neighbours 4 Sn at 2.87–2.91 Å, 6 Mg at 3.32–3.35 Å
Sn ×2 at 0.3333 0.6667 0.6702; neighbours 8 Mg at 2.87–2.91 Å
Ge ×1 at 0.0000 0.0000 0.0000; neighbours 8 Mg at 2.76–2.84 Å
Volume 216.0 Å³ per formula unit, formation energy -0.279 eV/atom

---

LiMnAlO3
Space group P-1 (No. 2), 12 atoms in the conventional cell
Cell: a = 5.270 Å, b = 5.435 Å, c = 5.465 Å, α = 65.28 °, β = 66.22 °, γ = 66.80 °
Li ×2 at 0.0752 0.4314 0.2510; neighbours 5 O at 1.97–2.29 Å
Mn ×2 at 0.4244 0.7390 0.5922; neighbours 5 O at 2.05–2.20 Å
Al ×2 at 0.7578 0.0786 0.9132; neighbours 5 O at 1.78–1.98 Å
O ×2 at 0.7585 0.3784 0.6081; neighbours 1 Al at 1.78 Å, 2 Li at 1.99–2.09 Å, 2 Mn at 2.05–2.11 Å
O ×2 at 0.4311 0.0827 0.2090; neighbours 2 Al at 1.83–1.98 Å, 1 Li at 2.09 Å, 2 Mn at 2.14–2.20 Å
O ×2 at 0.0691 0.7829 0.9323; neighbours 2 Al at 1.79–1.95 Å, 2 Li at 1.97–2.29 Å, 1 Mn at 2.06 Å
Volume 62.6 Å³ per formula unit, formation energy -2.692 eV/atom

---

Li9Co15O28
Space group P-1 (No. 2), 52 atoms in the conventional cell
Cell: a = 7.480 Å, b = 7.983 Å, c = 8.459 Å, α = 104.51 °, β = 105.47 °, γ = 103.70 °
Li ×1 at 0.5000 0.0000 0.5000; neighbours 6 O at 2.08–2.12 Å
Li ×2 at 0.2144 0.1445 0.3589; neighbours 6 O at 2.06–2.11 Å
Li ×2 at 0.4373 0.2827 0.7217; neighbours 6 O at 2.05–2.16 Å
Li ×2 at 0.3369 0.5927 0.9293; neighbours 6 O at 1.95–2.30 Å
Li ×2 at 0.1375 0.4329 0.5673; neighbours 6 O at 2.04–2.15 Å
Co ×1 at 0.0000 0.0000 0.0000; neighbours 6 O at 2.04–2.10 Å
Co ×2 at 0.3572 0.0694 0.9282; neighbours 6 O at 1.86–1.92 Å
Co ×2 at 0.8608 0.0749 0.4279; neighbours 6 O at 1.87–1.94 Å
Co ×2 at 0.0735 0.2166 0.7843; neighbours 6 O at 1.87–1.91 Å
Co ×1 at 0.0000 0.5000 0.0000; neighbours 6 O at 1.90–1.91 Å
Co ×2 at 0.7853 0.3569 0.6456; neighbours 6 O at 1.88–1.92 Å
Co ×2 at 0.5711 0.2124 0.2872; neighbours 6 O at 1.87–1.94 Å
Co ×2 at 0.7104 0.6394 0.8572; neighbours 6 O at 1.87–1.91 Å
Co ×1 at 0.5000 0.5000 0.5000; neighbours 6 O at 1.88–1.92 Å
O ×2 at 0.4045 0.0179 0.7146; neighbours 3 Co at 1.88–1.90 Å, 2 Li at 2.05–2.11 Å
O ×2 at 0.9159 0.0170 0.2129; neighbours 4 Co at 1.89–2.04 Å, 1 Li at 2.09 Å
O ×2 at 0.8063 0.1220 0.6348; neighbours 3 Co at 1.87–1.90 Å, 2 Li at 2.11 Å
O ×2 at 0.0266 0.2663 0.9952; neighbours 4 Co at 1.87–2.10 Å
O ×2 at 0.1303 0.1642 0.5738; neighbours 3 Co at 1.91 Å, 3 Li at 2.06–2.15 Å
O ×2 at 0.3435 0.3065 0.9309; neighbours 3 Co at 1.91 Å, 3 Li at 2.05–2.30 Å
O ×2 at 0.6174 0.1591 0.0771; neighbours 3 Co at 1.86 Å, 1 Li at 1.95 Å
O ×2 at 0.8374 0.3079 0.4359; neighbours 3 Co at 1.88 Å, 2 Li at 2.04–2.08 Å
O ×2 at 0.2981 0.1245 0.1383; neighbours 4 Co at 1.89–2.07 Å, 1 Li at 2.10 Å
O ×2 at 0.5143 0.2636 0.4999; neighbours 3 Co at 1.92 Å, 3 Li at 2.08 Å
O ×2 at 0.7313 0.4102 0.8567; neighbours 3 Co at 1.87–1.90 Å, 2 Li at 2.01–2.05 Å
O ×2 at 0.0529 0.4464 0.7884; neighbours 3 Co at 1.87–1.90 Å, 2 Li at 2.02–2.11 Å
O ×2 at 0.7638 0.5893 0.6468; neighbours 3 Co at 1.88–1.90 Å, 2 Li at 2.11 Å
O ×2 at 0.5589 0.4495 0.2904; neighbours 3 Co at 1.91 Å, 3 Li at 2.11–2.18 Å
Volume 445.6 Å³ per formula unit, formation energy -1.562 eV/atom

---

MgCu3Sb4O12
Space group Cm (No. 8), 40 atoms in the conventional cell
Cell: a = 10.858 Å, b = 7.695 Å, c = 7.659 Å, β = 134.73 °
Mg ×2 at 0.0026 0.0000 0.0907; neighbours 4 O at 2.07–2.19 Å
Cu ×2 at 0.4998 0.0000 0.5063; neighbours 4 O at 2.14 Å
Cu ×2 at 0.9998 0.5000 0.0066; neighbours 4 O at 2.18–2.20 Å
Cu ×2 at 0.0006 0.0000 0.4963; neighbours 4 O at 2.11–2.17 Å
Sb ×4 at 0.7548 0.2456 0.5049; neighbours 6 O at 1.98–2.04 Å
Sb ×4 at 0.2457 0.2458 0.9955; neighbours 6 O at 1.98–2.04 Å
O ×4 at 0.5001 0.2017 0.8063; neighbours 2 Sb at 1.98 Å, 1 Cu at 2.18 Å
O ×4 at 0.0003 0.2705 0.1784; neighbours 2 Sb at 2.04 Å, 1 Mg at 2.19 Å, 1 Cu at 2.20 Å
O ×4 at 0.2088 0.3171 0.7059; neighbours 2 Sb at 1.98–2.03 Å, 1 Cu at 2.14 Å
O ×2 at 0.3141 0.5000 0.0975; neighbours 2 Sb at 2.04 Å, 1 Mg at 2.08 Å, 1 Cu at 2.17 Å
O ×2 at 0.1870 0.0000 0.4718; neighbours 2 Sb at 2.04 Å, 1 Mg at 2.07 Å, 1 Cu at 2.16 Å
O ×4 at 0.7899 0.3178 0.2870; neighbours 2 Sb at 1.99–2.03 Å, 1 Cu at 2.14 Å
O ×2 at 0.1980 0.0000 0.8851; neighbours 2 Sb at 1.99 Å, 1 Cu at 2.12 Å
O ×2 at 0.3033 0.5000 0.4900; neighbours 2 Sb at 1.99 Å, 1 Cu at 2.11 Å
Volume 227.3 Å³ per formula unit, formation energy -1.349 eV/atom